## Crystal structures of La16Mn15O48 (calculated, from a machine-learned potential, ±12 kcal/mol)

1) P-1, 947.0 Å³ per formula unit, relative energy 0.0 kcal/mol; a = 7.806 Å, b = 7.887 Å, c = 15.383 Å, α = 89.7 °, β = 89.8 °, γ = 89.3 °
   La: 11 to 12 O at 2.38–3.36 Å
   Mn: 6 O at 1.82–2.13 Å
   O: 1 to 2 Mn at 1.82–2.13 Å, 3 to 4 La at 2.38–3.36 Å

2) P-1, 938.9 Å³ per formula unit, relative energy 2.6 kcal/mol; a = 5.446 Å, b = 12.316 Å, c = 14.522 Å, α = 84.8 °, β = 79.9 °, γ = 78.7 °
   La: 12 O at 2.39–3.33 Å
   Mn: 6 O at 1.83–2.10 Å
   O: 1 to 2 Mn at 1.83–2.10 Å, 4 La at 2.39–3.33 Å

* * *

## Relaxed crystal structures (±0.05 eV per atom)

### MgLa4MnO8
Space group C2 (No. 5), 28 atoms in the conventional cell
Cell: a = 12.418 Å, b = 5.532 Å, c = 5.726 Å, β = 90.17 °
La ×4 at 0.6382 0.5002 0.4865
La ×4 at 0.6373 0.0016 0.0140
Mg ×2 at 0.0000 0.5004 0.5000
Mn ×2 at 0.5000 0.5006 0.0000
O ×4 at 0.9805 0.7471 0.2572
O ×4 at 0.9811 0.2554 0.2557
O ×4 at 0.6819 0.4961 0.0722
O ×4 at 0.6788 0.9998 0.4282
Volume 196.7 Å³ per formula unit, formation energy -46.66 eV per formula unit

### BiTeIO3
Space group Aem2 (No. 39), 48 atoms in the conventional cell
Cell: a = 27.487 Å, b = 5.776 Å, c = 6.216 Å
Bi ×4 at 0.5419 0.7500 0.1606
Bi ×4 at 0.7838 0.2500 0.1551
Te ×4 at 0.7085 0.7500 0.2349
Te ×4 at 0.8704 0.7500 0.1590
I ×4 at 0.6085 0.7500 0.7757
I ×4 at 0.0532 0.2500 0.8585
O ×4 at 0.5000 0.5000 0.9807
O ×8 at 0.7210 0.5033 0.0440
O ×8 at 0.8396 0.5080 0.0139
O ×4 at 0.7757 0.2500 0.8107
Volume 123.4 Å³ per formula unit, formation energy -5.85 eV per formula unit

### H3F2
Space group P1 (No. 1), 10 atoms in the conventional cell
Cell: a = 4.299 Å, b = 4.304 Å, c = 6.443 Å, α = 85.47 °, β = 85.98 °, γ = 71.85 °
H ×1 at 0.3127 0.7796 0.7774
H ×1 at 0.8332 0.7250 0.7467
H ×1 at 0.6180 0.2777 0.5281
H ×1 at 0.7255 0.3711 0.4787
H ×1 at 0.2754 0.1688 0.2512
H ×1 at 0.2197 0.6898 0.2211
F ×1 at 0.4733 0.8572 0.8309
F ×1 at 0.0526 0.6514 0.6919
F ×1 at 0.3482 0.9490 0.3069
F ×1 at 0.1416 0.5304 0.1670
Volume 56.4 Å³ per formula unit, formation energy -6.62 eV per formula unit

### LiYb2Al
Space group Fm-3m (No. 225), 16 atoms in the conventional cell
Cell: a = 7.489 Å
Li ×4 at 0.5000 0.0000 0.5000
Yb ×8 at 0.7500 0.7500 0.2500
Al ×4 at 0.0000 0.5000 0.0000
Volume 105.0 Å³ per formula unit, formation energy -0.50 eV per formula unit

### Mn2SnO4
Space group Imma (No. 74), 28 atoms in the conventional cell
Cell: a = 6.185 Å, b = 6.295 Å, c = 8.929 Å
Mn ×4 at 0.5000 0.7500 0.8610
Mn ×4 at 0.2500 0.7500 0.2500
Sn ×4 at 0.5000 0.5000 0.5000
O ×8 at 0.2748 0.7500 0.4984
O ×8 at 0.5000 0.5136 0.2734
Volume 86.9 Å³ per formula unit, formation energy -14.35 eV per formula unit

### NaMg6MnO8
Space group P4/mmm (No. 123), 16 atoms in the conventional cell
Cell: a = 4.256 Å, c = 8.355 Å
Na ×1 at 0.0000 0.0000 0.5000
Mg ×1 at 0.5000 0.5000 0.0000
Mg ×1 at 0.5000 0.5000 0.5000
Mg ×4 at 0.0000 0.5000 0.2594
Mn ×1 at 0.0000 0.0000 0.0000
O ×2 at 0.0000 0.0000 0.2244
O ×2 at 0.5000 0.5000 0.2465
O ×2 at 0.0000 0.5000 0.0000
O ×2 at 0.0000 0.5000 0.5000
Volume 151.3 Å³ per formula unit, formation energy -44.53 eV per formula unit

### MnAl2S4
Space group Fd-3m (No. 227), 56 atoms in the conventional cell, origin choice 2
Cell: a = 10.104 Å
Mn ×8 at 0.6250 0.6250 0.1250
Al ×16 at 0.0000 0.7500 0.2500
S ×32 at 0.2616 0.9884 0.9884
Volume 128.9 Å³ per formula unit, formation energy -9.12 eV per formula unit

### SrMgPrRuO6
Space group Pc (No. 7), 20 atoms in the conventional cell
Cell: a = 5.505 Å, b = 5.567 Å, c = 9.533 Å, β = 125.18 °
Sr ×2 at 0.2447 0.2190 0.7497
Pr ×2 at 0.7578 0.2955 0.2485
Mg ×2 at 0.4998 0.7556 0.9992
Ru ×2 at 0.0002 0.7516 0.5000
O ×2 at 0.3267 0.7621 0.7437
O ×2 at 0.6960 0.7285 0.2564
O ×2 at 0.7563 0.9498 0.5422
O ×2 at 0.2414 0.5367 0.4673
O ×2 at 0.1546 0.0371 0.4576
O ×2 at 0.8225 0.4766 0.5353
Volume 119.4 Å³ per formula unit, formation energy -26.56 eV per formula unit

* * *

## Crystal structures of La9Mn10O30 (±8 kcal/mol)

A) P1, 573.2 Å³ per formula unit, energy above the lowest 1.1 kcal/mol; a = 7.770 Å, b = 9.382 Å, c = 9.423 Å, α = 80.5 °, β = 66.0 °, γ = 66.0 °
   La: 12 O at 2.43–3.14 Å
   Mn: 6 O at 1.90–1.98 Å
   O: 2 Mn at 1.90–1.98 Å, 3 to 4 La at 2.43–3.14 Å
B) P-1, 572.9 Å³ per formula unit, energy above the lowest 0.0 kcal/mol; a = 9.458 Å, b = 10.855 Å, c = 12.165 Å, α = 77.8 °, β = 75.4 °, γ = 73.6 °
   La: 12 O at 2.44–3.11 Å
   Mn: 6 O at 1.91–1.99 Å
   O: 2 Mn at 1.91–1.99 Å, 3 to 4 La at 2.44–3.11 Å
C) C2, 574.2 Å³ per formula unit, energy above the lowest 20.9 kcal/mol; a = 9.438 Å, b = 5.488 Å, c = 22.387 Å, β = 97.9 °
   La: 12 O at 2.41–3.08 Å
   Mn: 6 O at 1.90–2.00 Å
   O: 2 Mn at 1.90–2.00 Å, 2 to 4 La at 2.41–3.08 Å

* * *

## Crystal structures of Mg6LaMn (±5 kJ/mol)

1) Pm, 197.3 Å³ per formula unit, energy above the lowest 8.6 kJ/mol; a = 6.442 Å, b = 4.994 Å, c = 6.508 Å, β = 109.5 °
   La (0.632, 0.000, 0.392): 12 Mg at 3.19–3.98 Å, 2 Mn at 3.29 Å, 2 La at 4.99 Å
   Mg (0.313, 0.500, 0.098): 1 Mn at 3.08 Å, 8 Mg at 3.08–3.28 Å, 2 La at 3.39 Å
   Mg (0.838, 0.500, 0.182): 6 Mg at 3.00–3.28 Å, 2 Mn at 3.22–3.31 Å, 2 La at 3.33 Å
   Mg (0.371, 0.500, 0.618): 2 Mn at 3.16–3.36 Å, 8 Mg at 3.27–3.35 Å, 2 La at 3.59 Å
   Mg (0.163, 0.000, 0.809): 2 Mn at 3.02 Å, 8 Mg at 3.08–3.32 Å, 2 La at 3.59–3.98 Å
   Mg (0.689, 0.000, 0.898): 7 Mg at 3.06–3.35 Å, 2 La at 3.19–3.35 Å, 2 Mn at 3.24 Å
   Mg (0.110, 0.000, 0.298): 9 Mg at 3.00–3.33 Å, 2 La at 3.21–3.33 Å
   Mn (0.884, 0.500, 0.704): 9 Mg at 3.02–3.36 Å, 2 La at 3.29 Å
2) Pm, 195.8 Å³ per formula unit, energy above the lowest 0.0 kJ/mol; a = 6.168 Å, b = 5.012 Å, c = 6.550 Å, β = 104.8 °
   La (0.631, 0.500, 0.415): 2 Mn at 3.13–3.39 Å, 12 Mg at 3.28–4.19 Å, 2 La at 5.01 Å
   Mg (0.678, 0.500, 0.928): 1 Mn at 2.93 Å, 6 Mg at 3.06–3.38 Å, 2 La at 3.28–3.30 Å
   Mg (0.167, 0.500, 0.784): 8 Mg at 3.06–3.38 Å, 2 Mn at 3.15–3.43 Å, 2 La at 3.56–4.19 Å
   Mg (0.871, 0.000, 0.223): 2 Mn at 2.88 Å, 7 Mg at 3.16–3.35 Å, 2 La at 3.32 Å
   Mg (0.341, 0.000, 0.088): 7 Mg at 3.16–3.33 Å, 2 Mn at 3.20 Å, 2 La at 3.48 Å
   Mg (0.332, 0.000, 0.577): 7 Mg at 3.14–3.33 Å, 2 Mn at 3.36 Å, 2 La at 3.44 Å
   Mg (0.873, 0.000, 0.736): 9 Mg at 3.06–3.35 Å, 2 La at 3.36 Å
   Mn (0.108, 0.500, 0.249): 9 Mg at 2.88–3.43 Å, 2 La at 3.13–3.39 Å

* * *

## Crystal structures of Mg14LaMn (±7 meV/atom)

1) P-6m2, 378.3 Å³ per formula unit, energy above the lowest 5 meV/atom; a = 6.519 Å, c = 10.280 Å
   La: 12 Mg at 3.26–3.28 Å
   Mg: 10 to 12 Mg at 3.10–3.42 Å, 0 to 2 Mn at 3.08–3.26 Å, 0 to 2 La at 3.26–3.28 Å
   Mn: 12 Mg at 3.08–3.26 Å

2) Amm2, 378.3 Å³ per formula unit, energy above the lowest 0 meV/atom; a = 10.334 Å, b = 6.387 Å, c = 11.465 Å
   La: 2 Mn at 3.20 Å, 14 Mg at 3.24–4.33 Å
   Mg: 8 to 12 Mg at 3.10–3.35 Å, 0 to 2 Mn at 3.04–3.52 Å, 0 to 2 La at 3.24–4.33 Å
   Mn: 10 Mg at 3.04–3.52 Å, 2 La at 3.20 Å

* * *

## Crystal structures of La3MnO7 (±7 kJ/mol)

a) P1, 146.7 Å³ per formula unit, relative energy 0.0 kJ/mol; a = 5.264 Å, b = 5.475 Å, c = 10.545 Å, α = 75.0 °, β = 89.5 °, γ = 88.2 °
   La: 9 to 12 O at 2.29–3.26 Å
   Mn: 6 O at 1.72–2.38 Å
   O: 0 to 1 Mn at 1.72–2.38 Å, 4 to 5 La at 2.29–3.26 Å

b) P2_1/c, 145.8 Å³ per formula unit, relative energy 2.6 kJ/mol; a = 5.415 Å, b = 5.261 Å, c = 21.161 Å, β = 104.6 °
   La: 9 to 12 O at 2.30–3.19 Å
   Mn: 6 O at 1.74–2.21 Å
   O: 0 to 1 Mn at 1.74–2.21 Å, 4 to 5 La at 2.30–3.19 Å

* * *

## Crystal structures of MgLa4MnO8 (±2 kcal/mol)

1) C2, 196.7 Å³ per formula unit, energy above the lowest 0.0 kcal/mol
   La: 9 O at 2.30–3.40 Å
   Mg: 6 O at 1.96–2.26 Å
   Mn: 6 O at 2.05–2.30 Å
   O: 0 to 1 Mg at 1.96–2.26 Å, 0 to 1 Mn at 2.05–2.30 Å, 4 to 5 La at 2.30–3.40 Å

2) P-1, 239.4 Å³ per formula unit, energy above the lowest 66.6 kcal/mol
   La: 6 O at 2.30–2.67 Å
   Mg: 6 O at 2.10–2.45 Å
   Mn: 4 O at 1.91–1.95 Å
   O: 0 to 1 Mn at 1.91–1.95 Å, 0 to 1 Mg at 2.10–2.45 Å, 2 to 4 La at 2.30–2.67 Å

3) P1, 225.0 Å³ per formula unit, energy above the lowest 69.0 kcal/mol
   La: 7 to 9 O at 2.30–3.34 Å
   Mg: 5 O at 1.96–2.03 Å
   Mn: 5 O at 2.02–2.11 Å
   O: 0 to 1 Mg at 1.96–2.03 Å, 0 to 1 Mn at 2.02–2.11 Å, 3 to 4 La at 2.30–3.34 Å

* * *

## Crystal structures of La2MnP2O (±7 meV/atom)

1) Pmmm, 137.8 Å³ per formula unit, energy above the lowest 37 meV/atom; a = 3.492 Å, b = 4.219 Å, c = 9.353 Å
   La (0.500, 0.500, 0.688): 2 O at 2.47 Å, 4 P at 3.00 Å, 2 Mn at 3.60 Å
   Mn (0.500, 0.000, 0.000): 4 P at 2.44 Å, 2 Mn at 3.49 Å, 4 La at 3.60 Å
   P (0.000, 0.000, 0.182): 2 Mn at 2.44 Å, 4 La at 3.00 Å
   O (0.000, 0.500, 0.500): 4 La at 2.47 Å
2) P-3m1, 123.4 Å³ per formula unit, energy above the lowest 0 meV/atom; a = 3.995 Å, c = 8.933 Å
   La (0.667, 0.333, 0.665): 3 O at 2.74 Å, 3 P at 2.82 Å, 3 Mn at 3.77 Å
   Mn (0.000, 0.000, 0.000): 6 P at 2.68 Å, 6 La at 3.77 Å
   P (0.667, 0.333, 0.153): 3 Mn at 2.68 Å, 3 La at 2.82 Å
   O (0.000, 0.000, 0.500): 6 La at 2.74 Å